Polymorphs of InP3O9 (calculated, ±7 meV/atom)

A) P1, 187.8 Å³ per formula unit, energy above the lowest 135 meV/atom
   In: 5 to 6 O at 2.00–2.94 Å
   P: 4 O at 1.45–1.67 Å
   O: 1 to 2 P at 1.45–1.67 Å, 0 to 2 In at 2.00–2.94 Å

B) Cc, 168.8 Å³ per formula unit, energy above the lowest 0 meV/atom
   In: 6 O at 2.09–2.14 Å
   P: 4 O at 1.47–1.60 Å
   O: 1 to 2 P at 1.47–1.60 Å, 0 to 1 In at 2.09–2.14 Å

C) Cc, 169.2 Å³ per formula unit, energy above the lowest 5 meV/atom
   In: 6 O at 2.10–2.13 Å
   P: 4 O at 1.48–1.59 Å
   O: 1 to 2 P at 1.48–1.59 Å, 0 to 1 In at 2.10–2.13 Å

* * *

Polymorphs of InPO6 (±1.2 kcal/mol)

a) P2_1/c, 108.2 Å³ per formula unit, energy above the lowest 0.0 kcal/mol; a = 5.202 Å, b = 7.768 Å, c = 11.316 Å, β = 108.8 °
   In: 7 O at 2.04–2.95 Å
   P: 4 O at 1.50–1.66 Å
   O: 0 to 1 P at 1.50–1.66 Å, 0 to 2 In at 2.04–2.95 Å, 0 to 1 O at 1.20–1.50 Å

b) Pbca, 108.8 Å³ per formula unit, energy above the lowest 80.3 kcal/mol; a = 8.727 Å, b = 9.742 Å, c = 10.241 Å
   In: 6 O at 2.05–2.52 Å
   P: 4 O at 1.52–1.54 Å
   O: 0 to 1 P at 1.52–1.54 Å, 1 In at 2.05–2.52 Å

c) P2_1/c, 119.1 Å³ per formula unit, energy above the lowest 27.3 kcal/mol; a = 9.406 Å, b = 10.080 Å, c = 12.515 Å, β = 126.6 °
   In: 6 to 7 O at 2.04–2.92 Å
   P: 4 O at 1.51–1.58 Å
   O: 0 to 3 In at 2.04–2.92 Å, 0 to 1 P at 1.51–1.58 Å, 0 to 1 O at 1.21 Å

* * *

Polymorphs of InPb4Te5 (±7 meV/atom)

a) R-3m, 322.2 Å³ per formula unit, energy above the lowest 4 meV/atom; a = 4.472 Å, c = 55.805 Å
   In (0.333, 0.667, 0.667): 6 Te at 3.10 Å
   Te (0.667, 0.333, 0.636): 3 In at 3.10 Å, 3 Pb at 3.22 Å
   Te (0.000, 0.000, 0.500): 6 Pb at 3.20 Å
   Te (0.333, 0.667, 0.568): 6 Pb at 3.19 Å
   Pb (0.000, 0.000, 0.398): 6 Te at 3.19–3.22 Å
   Pb (0.333, 0.667, 0.466): 6 Te at 3.20 Å
b) I4/mmm, 324.3 Å³ per formula unit, energy above the lowest 0 meV/atom; a = 4.507 Å, c = 31.933 Å
   In (0.000, 0.000, 0.000): 6 Te at 3.11–3.19 Å
   Te (0.500, 0.500, 0.000): 4 In at 3.19 Å, 2 Pb at 3.20 Å
   Te (0.500, 0.500, 0.201): 6 Pb at 3.19–3.22 Å
   Te (0.000, 0.000, 0.098): 1 In at 3.11 Å, 5 Pb at 3.19–3.23 Å
   Pb (0.000, 0.000, 0.400): 6 Te at 3.19–3.21 Å
   Pb (0.500, 0.500, 0.301): 6 Te at 3.19–3.23 Å